Crystal structures (calculated, from a machine-learned potential, ±0.7 kcal/mol per atom)

### PbZrO3
Space group Amm2 (No. 38), 10 atoms in the conventional cell
Cell: a = 4.119 Å, b = 5.861 Å, c = 5.973 Å
Zr ×2 at 0.0000 0.0000 0.5081; neighbours 6 O at 2.01–2.20 Å
Pb ×2 at 0.5000 0.0000 0.9479; neighbours 7 O at 2.32–3.01 Å
O ×4 at 0.0000 0.7335 0.2957; neighbours 2 Zr at 2.01–2.20 Å, 2 Pb at 2.63 Å
O ×2 at 0.5000 0.0000 0.5596; neighbours 2 Zr at 2.08 Å, 3 Pb at 2.32–3.01 Å
Volume 72.1 Å³ per formula unit, formation energy -309 kcal/mol

### PbZrO3
Space group Pnma (No. 62), 20 atoms in the conventional cell
Cell: a = 5.815 Å, b = 8.218 Å, c = 5.808 Å
Zr ×4 at 0.0000 0.0000 0.5000; neighbours 6 O at 2.10 Å
Pb ×4 at 0.5122 0.2500 0.5058; neighbours 9 O at 2.50–3.05 Å
O ×4 at 0.0071 0.7500 0.5709; neighbours 2 Zr at 2.10 Å, 3 Pb at 2.53–3.05 Å
O ×8 at 0.2860 0.0372 0.7135; neighbours 2 Zr at 2.10 Å, 3 Pb at 2.50–2.93 Å
Volume 69.4 Å³ per formula unit, formation energy -309 kcal/mol

### PbZrO3
Space group Pbam (No. 55), 40 atoms in the conventional cell
Cell: a = 5.869 Å, b = 11.774 Å, c = 8.171 Å
Zr ×8 at 0.7597 0.8759 0.7504; neighbours 6 O at 2.04–2.19 Å
Pb ×4 at 0.3048 0.8770 0.0000; neighbours 8 O at 2.47–2.97 Å
Pb ×4 at 0.2961 0.8697 0.5000; neighbours 6 O at 2.39–3.05 Å
O ×4 at 0.7222 0.8434 0.0000; neighbours 2 Zr at 2.09 Å, 2 Pb at 2.48–2.64 Å
O ×4 at 0.6975 0.9043 0.5000; neighbours 2 Zr at 2.10 Å, 2 Pb at 2.39–2.66 Å
O ×8 at 0.9672 0.7378 0.7187; neighbours 2 Zr at 2.05–2.19 Å, 3 Pb at 2.41–3.05 Å
O ×4 at 0.0000 0.5000 0.7983; neighbours 2 Zr at 2.15 Å, 2 Pb at 2.47 Å
O ×4 at 0.0000 0.0000 0.7705; neighbours 2 Zr at 2.04 Å, 2 Pb at 2.97 Å
Volume 70.6 Å³ per formula unit, formation energy -310 kcal/mol

### PbZrO5
Space group P1 (No. 1), 28 atoms in the conventional cell
Cell: a = 6.465 Å, b = 7.359 Å, c = 7.797 Å, α = 89.80 °, β = 71.91 °, γ = 85.67 °
Zr ×1 at 0.2128 0.2546 0.6692; neighbours 7 O at 2.02–2.44 Å
Zr ×1 at 0.2666 0.7827 0.6368; neighbours 6 O at 1.97–2.36 Å
Zr ×1 at 0.2428 0.3165 0.0859; neighbours 7 O at 1.98–2.34 Å
Zr ×1 at 0.1807 0.8007 0.1384; neighbours 6 O at 1.93–2.33 Å
Pb ×1 at 0.7418 0.0233 0.4739; neighbours 7 O at 2.09–2.52 Å
Pb ×1 at 0.7867 0.0650 0.9739; neighbours 7 O at 2.03–3.02 Å
Pb ×1 at 0.6861 0.4830 0.1726; neighbours 8 O at 2.07–3.09 Å
Pb ×1 at 0.8819 0.5505 0.4951; neighbours 9 O at 2.14–2.76 Å
O ×1 at 0.9849 0.3027 0.9624; neighbours 2 Zr at 2.18–2.31 Å, 2 Pb at 2.23–2.42 Å
O ×1 at 0.9952 0.1852 0.5222; neighbours 1 O at 1.45 Å, 1 Zr at 2.16 Å, 2 Pb at 2.22–2.76 Å
O ×1 at 0.2577 0.7186 0.8844; neighbours 2 Zr at 1.97 Å
O ×1 at 0.0394 0.8108 0.4515; neighbours 2 Pb at 2.21–2.35 Å, 2 Zr at 2.33–2.36 Å
O ×1 at 0.6728 0.3590 0.4294; neighbours 3 Pb at 2.18–2.52 Å
O ×1 at 0.8568 0.9425 0.1984; neighbours 2 Pb at 2.11 Å, 1 Zr at 2.18 Å
O ×1 at 0.6262 0.0477 0.7689; neighbours 2 Pb at 2.17–2.19 Å
O ×1 at 0.6918 0.5300 0.8272; neighbours 1 O at 1.30 Å, 2 Pb at 2.51–2.70 Å
O ×1 at 0.4055 0.0452 0.5133; neighbours 2 Zr at 2.05–2.27 Å, 1 Pb at 2.09 Å
O ×1 at 0.5517 0.2492 0.1244; neighbours 2 Pb at 2.03–2.07 Å, 1 Zr at 2.13 Å
O ×1 at 0.6017 0.7334 0.5141; neighbours 1 Zr at 2.08 Å, 2 Pb at 2.14–2.36 Å
O ×1 at 0.6965 0.7645 0.0044; neighbours 1 O at 1.39 Å, 2 Pb at 2.32–2.44 Å
O ×1 at 0.4142 0.2952 0.8156; neighbours 2 Zr at 2.02–2.05 Å
O ×1 at 0.6959 0.7065 0.8349; neighbours 2 O at 1.30–1.39 Å, 3 Pb at 2.76–3.09 Å
O ×1 at 0.3633 0.5661 0.1926; neighbours 1 Pb at 2.09 Å, 2 Zr at 2.13–2.30 Å
O ×1 at 0.2632 0.0486 0.1132; neighbours 2 Zr at 1.93–1.98 Å
O ×1 at 0.0739 0.0051 0.7699; neighbours 2 Zr at 2.05–2.14 Å, 1 Pb at 2.05 Å
O ×1 at 0.1218 0.5326 0.6389; neighbours 2 Zr at 2.12 Å, 1 Pb at 2.17 Å
O ×1 at 0.1223 0.3076 0.3911; neighbours 1 O at 1.45 Å, 1 Pb at 2.25 Å, 2 Zr at 2.27–2.44 Å
O ×1 at 0.9800 0.5602 0.1935; neighbours 2 Pb at 2.08–2.24 Å, 2 Zr at 2.23–2.34 Å
Volume 87.9 Å³ per formula unit, formation energy -273 kcal/mol

### PbZrO3
Space group R-3 (No. 148), 30 atoms in the conventional cell
Cell: a = 5.529 Å, c = 18.926 Å
Zr ×6 at 0.6667 0.3333 0.1686; neighbours 6 O at 2.09–2.10 Å
Pb ×6 at 0.3333 0.6667 0.2832; neighbours 3 O at 2.27 Å
O ×18 at 0.3307 0.3062 0.2254; neighbours 2 Zr at 2.09–2.10 Å, 1 Pb at 2.27 Å
Volume 83.5 Å³ per formula unit, formation energy -304 kcal/mol

### Pb2Zr2O5
Space group Pnma (No. 62), 36 atoms in the conventional cell
Cell: a = 12.352 Å, b = 7.909 Å, c = 6.181 Å
Zr ×4 at 0.3942 0.2500 0.1902; neighbours 5 O at 1.96–2.09 Å
Zr ×4 at 0.3982 0.7500 0.3084; neighbours 5 O at 1.93–2.22 Å
Pb ×8 at 0.1681 0.9505 0.1949; neighbours 6 O at 2.45–3.02 Å
O ×4 at 0.4862 0.2500 0.9316; neighbours 2 Zr at 1.96–2.06 Å, 2 Pb at 2.88 Å
O ×4 at 0.0010 0.2500 0.0469; neighbours 2 Zr at 1.93–2.09 Å, 2 Pb at 3.02 Å
O ×4 at 0.2519 0.2500 0.0061; neighbours 2 Zr at 2.09–2.22 Å, 4 Pb at 2.68–2.84 Å
O ×8 at 0.8600 0.4988 0.2326; neighbours 2 Zr at 2.06 Å, 2 Pb at 2.45–2.69 Å
Volume 151.0 Å³ per formula unit, formation energy -504 kcal/mol

### PbZr2O6
Space group Pmn2_1 (No. 31), 36 atoms in the conventional cell
Cell: a = 8.179 Å, b = 11.132 Å, c = 5.483 Å
Zr ×4 at 0.7689 0.6254 0.2422; neighbours 6 O at 1.98–2.29 Å
Zr ×4 at 0.2662 0.1315 0.2526; neighbours 6 O at 1.98–2.25 Å
Pb ×2 at 0.5000 0.8872 0.2161; neighbours 6 O at 2.15–2.26 Å
Pb ×2 at 0.0000 0.3601 0.2575; neighbours 8 O at 2.07–2.88 Å
O ×4 at 0.7787 0.7116 0.9216; neighbours 2 Zr at 1.98–2.00 Å, 1 Pb at 2.58 Å
O ×2 at 0.0000 0.1717 0.3210; neighbours 2 Pb at 2.13–2.26 Å, 2 Zr at 2.25 Å
O ×2 at 0.5000 0.0804 0.3390; neighbours 2 Zr at 2.05 Å, 1 Pb at 2.25 Å
O ×2 at 0.5000 0.6114 0.1301; neighbours 1 Pb at 2.07 Å, 2 Zr at 2.29 Å
O ×2 at 0.0000 0.6439 0.3454; neighbours 2 Zr at 1.98 Å
O ×4 at 0.8013 0.0246 0.5341; neighbours 2 Zr at 2.03–2.13 Å, 1 Pb at 2.15 Å
O ×4 at 0.6808 0.5407 0.5740; neighbours 1 Pb at 2.10 Å, 2 Zr at 2.11–2.17 Å
O ×4 at 0.6792 0.7881 0.4212; neighbours 2 Zr at 2.15–2.19 Å, 2 Pb at 2.15–2.88 Å
Volume 124.8 Å³ per formula unit, formation energy -547 kcal/mol

### PdO
Space group Fm-3m (No. 225), 8 atoms in the conventional cell
Cell: a = 4.466 Å
Pd ×4 at 0.5000 0.5000 0.0000; neighbours 6 O at 2.23 Å
O ×4 at 0.0000 0.5000 0.0000; neighbours 6 Pd at 2.23 Å
Volume 22.3 Å³ per formula unit, formation energy -3 kcal/mol
Same arrangement of atoms: TiH, RbN, ThO, PmN